Crystal structure (calculated, ±5 kJ/mol per atom)

### K10NbInAs6
Space group Pc (No. 7), 36 atoms in the conventional cell
Cell: a = 9.053 Å, b = 8.236 Å, c = 17.427 Å, β = 120.15 °
K ×2 at 0.0921 0.7447 0.4117; neighbours 6 As at 3.28–3.99 Å, 8 K at 3.62–4.56 Å, 1 In at 3.62 Å, 1 Nb at 3.70 Å
K ×2 at 0.9118 0.7639 0.5921; neighbours 5 As at 3.36–4.00 Å, 9 K at 3.59–4.96 Å, 1 Nb at 3.62 Å, 1 In at 3.70 Å
K ×2 at 0.8394 0.5719 0.7549; neighbours 4 As at 3.27–3.46 Å, 9 K at 3.59–5.02 Å, 1 In at 3.92 Å
K ×2 at 0.1590 0.9143 0.2402; neighbours 4 As at 3.24–3.26 Å, 9 K at 3.59–5.02 Å, 1 Nb at 3.96 Å
K ×2 at 0.4580 0.7409 0.7552; neighbours 6 As at 3.29–3.91 Å, 1 In at 3.45 Å, 9 K at 3.50–4.77 Å, 1 Nb at 4.06 Å
K ×2 at 0.5439 0.7722 0.2408; neighbours 6 As at 3.31–3.90 Å, 9 K at 3.55–4.83 Å, 1 Nb at 3.66 Å, 1 In at 3.87 Å
K ×2 at 0.8405 0.0864 0.4191; neighbours 4 As at 3.23–3.50 Å, 9 K at 3.50–4.84 Å
K ×2 at 0.1583 0.4187 0.5816; neighbours 4 As at 3.30–3.51 Å, 9 K at 3.55–4.92 Å
K ×2 at 0.7227 0.2426 0.5706; neighbours 4 As at 3.26–3.44 Å, 9 K at 3.55–4.77 Å, 1 In at 3.62 Å, 1 Nb at 3.88 Å
K ×2 at 0.2559 0.2183 0.4206; neighbours 4 As at 3.33–3.53 Å, 10 K at 3.69–4.96 Å, 1 In at 3.81 Å, 1 Nb at 3.93 Å
Nb ×2 at 0.4961 0.6182 0.4240; neighbours 4 As at 2.49–2.53 Å, 1 In at 3.47 Å, 7 K at 3.62–4.06 Å
In ×2 at 0.5091 0.8805 0.5833; neighbours 4 As at 2.69–2.78 Å, 7 K at 3.45–3.92 Å, 1 Nb at 3.47 Å
As ×2 at 0.5164 0.9249 0.4279; neighbours 1 Nb at 2.53 Å, 1 In at 2.77 Å, 8 K at 3.25–3.99 Å
As ×2 at 0.4832 0.5453 0.5615; neighbours 1 Nb at 2.53 Å, 1 In at 2.78 Å, 7 K at 3.26–3.90 Å
As ×2 at 0.8061 0.9653 0.7268; neighbours 1 In at 2.69 Å, 8 K at 3.23–3.89 Å
As ×2 at 0.2295 0.5304 0.2884; neighbours 1 Nb at 2.49 Å, 8 K at 3.25–4.00 Å
As ×2 at 0.2279 0.9998 0.5781; neighbours 1 In at 2.69 Å, 8 K at 3.26–3.57 Å
As ×2 at 0.7499 0.4988 0.4229; neighbours 1 Nb at 2.51 Å, 8 K at 3.36–3.79 Å
Volume 561.8 Å³ per formula unit, formation energy -965 kJ/mol


Crystal structure (±0.03 eV per atom)

### MgO
Space group P1 (No. 1), 80 atoms in the conventional cell
Cell: a = 8.229 Å, b = 10.224 Å, c = 10.668 Å, α = 81.59 °, β = 85.35 °, γ = 84.31 °
Mg: neighbours 4 to 6 O at 1.89–2.57 Å
O: neighbours 4 to 6 Mg at 1.89–2.57 Å
Volume 22.0 Å³ per formula unit, formation energy -5.62 eV per formula unit